Bond lengths by coordination number (calculated, from a machine-learned potential)

Pd–Cl: neighbours 4; average length, median 2.30 Å; average length, middle 80% 2.30–2.31 Å; crystals 31; example PdC9N3Cl5. Pd–Cl: neighbours 6; average length, median 2.31 Å; average length, middle 80% 2.29–2.48 Å; crystals 8; example RbPdCl3.


Pd–O: neighbours 2; average length, median 2.00 Å; average length, middle 80% 1.92–2.03 Å; crystals 6; example MgCu2Pd2O4. Pd–O: neighbours 4; average length, median 2.01 Å; average length, middle 80% 1.99–2.04 Å; crystals 143; example Na2PdC4O10. Pd–O: neighbours 6; average length, median 2.03 Å; average length, middle 80% 2.00–2.19 Å; crystals 41; example SrPdO3.